# Average voltages against Mg, lowest structures at 0 K (calculated, from a machine-learned potential, ±0.14 V)

| composition without Mg | step | Mg per unit of it | voltage against Mg metal (V) |
| --- | --- | --- | --- |
| TlV4O10 | TlV4O10 to TlMgV4O10 | 0 to 1 | 2.11 |
| VC2O6 | MgV2C4O12 to MgVC2O6 | 0.5 to 1 | 2.59 |
| VHO3 | VHO3 to MgV6H6O18 | 0 to 0.17 | 2.78 |
| VHPO5 | VHPO5 to MgV2H2P2O10 | 0 to 0.5 | 3.14 |


# Average voltages against Mg, lowest structures at 0 K (±0.12 V)

| composition without Mg | step | Mg per unit of it | voltage against Mg metal (V) |
| --- | --- | --- | --- |
| VO2 | VO2 to MgV2O4 | 0 to 0.5 | 2.13 |
| VO3 | VO3 to MgV2O6 | 0 to 0.5 | 3.45 |
| VO3 | MgV2O6 to MgVO3 | 0.5 to 1 | 2.39 |
| VO4 | Mg3V2O8 to Mg3VO4 | 1.5 to 3 | 1.53 |


# Average voltages against Mg, lowest structures at 0 K (±0.13 V)

VPO5: step VPO5 to MgV2P2O10; Mg per unit of it 0 to 0.5; voltage against Mg metal 3.08 V. VPO5: step MgV2P2O10 to MgVPO5; Mg per unit of it 0.5 to 1; voltage against Mg metal 2.15 V. VP2O7: step VP2O7 to MgVP2O7; Mg per unit of it 0 to 1; voltage against Mg metal 2.42 V. VP4O12: step VP4O12 to MgVP4O12; Mg per unit of it 0 to 1; voltage against Mg metal 3.35 V.